## Crystal structures of Co3P2O8 (computed, ±7 meV/atom)

A) P2_1/c, 142.7 Å³ per formula unit, energy above the lowest 0 meV/atom
   Co: 6 O at 2.01–2.26 Å
   P: 4 O at 1.52–1.58 Å
   O: 1 P at 1.52–1.58 Å, 2 to 3 Co at 2.01–2.26 Å

B) P2_1/c, 142.6 Å³ per formula unit, energy above the lowest 24 meV/atom
   Co: 5 to 6 O at 1.96–2.43 Å
   P: 4 O at 1.52–1.56 Å
   O: 1 P at 1.52–1.56 Å, 2 Co at 1.96–2.43 Å

C) P2_1/c, 157.9 Å³ per formula unit, energy above the lowest 0 meV/atom
   Co: 5 to 6 O at 1.98–2.21 Å
   P: 4 O at 1.53–1.55 Å
   O: 1 P at 1.53–1.55 Å, 2 Co at 1.98–2.21 Å